# Relaxed crystal structures (calculated, machine-learned potential, ±5 kJ/mol per atom)

Cd3Ga2N4
Space group Pnna (No. 52), 36 atoms in the conventional cell
Cell: a = 5.634 Å, b = 10.616 Å, c = 8.709 Å
Cd ×8 at 0.7040 0.1575 0.8821; neighbours 3 N at 2.15–2.36 Å
Cd ×4 at 0.7500 0.5000 0.9492; neighbours 4 N at 2.23–2.54 Å
Ga ×4 at 0.7500 0.5000 0.2906; neighbours 4 N at 1.92–2.01 Å
Ga ×4 at 0.7533 0.2500 0.2500; neighbours 4 N at 1.90–2.03 Å
N ×8 at 0.9657 0.3889 0.1670; neighbours 2 Ga at 2.01–2.03 Å, 3 Cd at 2.23–2.54 Å
N ×8 at 0.5848 0.3611 0.3825; neighbours 2 Ga at 1.90 Å, 2 Cd at 2.15 Å
Volume 130.2 Å³ per formula unit, formation energy 129 kJ/mol

---

Cd3Ga3N5
Space group P-1 (No. 2), 22 atoms in the conventional cell
Cell: a = 5.717 Å, b = 7.150 Å, c = 8.235 Å, α = 107.98 °, β = 103.57 °, γ = 99.58 °
Cd ×2 at 0.7344 0.4384 0.6043; neighbours 3 N at 2.21–2.28 Å
Cd ×2 at 0.6855 0.8732 0.9313; neighbours 5 N at 2.21–2.64 Å
Cd ×2 at 0.6725 0.5637 0.2070; neighbours 4 N at 2.21–2.63 Å
Ga ×2 at 0.8975 0.3011 0.9674; neighbours 4 N at 1.93–2.02 Å
Ga ×2 at 0.6918 0.9424 0.5833; neighbours 4 N at 1.92–1.96 Å
Ga ×2 at 0.1165 0.8438 0.6888; neighbours 4 N at 1.88–2.07 Å
N ×2 at 0.9417 0.0489 0.8166; neighbours 3 Ga at 1.94–2.07 Å, 2 Cd at 2.32–2.44 Å
N ×2 at 0.7925 0.6890 0.5026; neighbours 2 Ga at 1.96–1.99 Å, 2 Cd at 2.21 Å
N ×2 at 0.7595 0.5099 0.8981; neighbours 2 Ga at 1.97–2.02 Å, 4 Cd at 2.28–2.64 Å
N ×2 at 0.3398 0.8928 0.5618; neighbours 3 Ga at 1.88–1.94 Å, 1 Cd at 2.25 Å
N ×2 at 0.2802 0.7618 0.8761; neighbours 2 Ga at 1.91 Å, 3 Cd at 2.21–2.55 Å
Volume 150.3 Å³ per formula unit, formation energy 33 kJ/mol

---

NdCdGa
Space group P-62m (No. 189), 9 atoms in the conventional cell
Cell: a = 7.333 Å, c = 4.431 Å
Nd ×3 at 0.4218 0.4218 0.5000; neighbours 5 Ga at 3.09–3.12 Å, 6 Cd at 3.29–3.49 Å, 6 Nd at 3.80–4.43 Å
Cd ×3 at 0.7533 0.7533 0.0000; neighbours 4 Ga at 2.82–2.86 Å, 2 Cd at 3.13 Å, 6 Nd at 3.29–3.49 Å
Ga ×2 at 0.6667 0.3333 0.0000; neighbours 3 Cd at 2.82 Å, 6 Nd at 3.12 Å
Ga ×1 at 0.0000 0.0000 0.5000; neighbours 6 Cd at 2.86 Å, 3 Nd at 3.09 Å
Volume 68.8 Å³ per formula unit, formation energy -175 kJ/mol

---

CdGa2O4
Space group Fd-3m (No. 227), 56 atoms in the conventional cell, origin choice 2
Cell: a = 8.570 Å
Cd ×8 at 0.6250 0.6250 0.1250; neighbours 4 O at 2.12 Å
Ga ×16 at 0.5000 0.0000 0.0000; neighbours 6 O at 2.00 Å
O ×32 at 0.4822 0.7678 0.9822; neighbours 3 Ga at 2.00 Å, 1 Cd at 2.12 Å
Volume 78.7 Å³ per formula unit, formation energy -1367 kJ/mol

---

CdGa2O4
Space group R3m (No. 160), 168 atoms in the conventional cell
Cell: a = 6.045 Å, c = 59.840 Å
Cd ×3 at 0.6667 0.3333 0.0211; neighbours 4 O at 2.09–2.16 Å
Cd ×3 at 0.3333 0.6667 0.1050; neighbours 4 O at 2.10 Å
Cd ×3 at 0.3333 0.6667 0.1656; neighbours 4 O at 2.12–2.18 Å
Cd ×3 at 0.3333 0.6667 0.0095; neighbours 6 O at 2.19–2.27 Å
Cd ×3 at 0.0000 0.0000 0.1885; neighbours 4 O at 2.08–2.11 Å
Cd ×3 at 0.0000 0.0000 0.2505; neighbours 4 O at 2.12–2.19 Å
Cd ×3 at 0.0000 0.0000 0.0949; neighbours 6 O at 2.22–2.26 Å
Cd ×3 at 0.6667 0.3333 0.2707; neighbours 4 O at 2.12 Å
Ga ×3 at 0.6667 0.3333 0.3322; neighbours 4 O at 1.89–1.96 Å
Ga ×3 at 0.6667 0.3333 0.0816; neighbours 4 O at 1.92 Å
Ga ×9 at 0.1711 0.8289 0.0521; neighbours 6 O at 1.93–2.17 Å
Ga ×9 at 0.8358 0.1642 0.1366; neighbours 6 O at 1.92–2.24 Å
Ga ×9 at 0.5003 0.4997 0.2185; neighbours 6 O at 1.98–2.01 Å
Ga ×3 at 0.6667 0.3333 0.1774; neighbours 6 O at 1.97–2.01 Å
Ga ×9 at 0.1705 0.8295 0.3012; neighbours 6 O at 1.98–2.07 Å
Ga ×3 at 0.3333 0.6667 0.2594; neighbours 6 O at 1.98 Å
O ×9 at 0.4836 0.9671 0.0351; neighbours 2 Ga at 1.93 Å, 2 Cd at 2.09–2.19 Å
O ×3 at 0.3333 0.6667 0.0697; neighbours 3 Ga at 2.00 Å, 1 Cd at 2.11 Å
O ×9 at 0.1531 0.3062 0.1204; neighbours 2 Ga at 1.92 Å, 2 Cd at 2.10–2.22 Å
O ×9 at 0.8383 0.1617 0.0697; neighbours 3 Ga at 1.93–2.04 Å, 1 Cd at 2.26 Å
O ×3 at 0.0000 0.0000 0.1538; neighbours 3 Ga at 2.00 Å, 1 Cd at 2.08 Å
O ×3 at 0.0000 0.0000 0.0316; neighbours 4 Ga at 1.96–2.17 Å
O ×9 at 0.8091 0.6183 0.1998; neighbours 3 Ga at 1.98–2.01 Å, 1 Cd at 2.11 Å
O ×9 at 0.5273 0.4727 0.1552; neighbours 3 Ga at 1.97 Å, 1 Cd at 2.12 Å
O ×3 at 0.6667 0.3333 0.2353; neighbours 3 Ga at 2.01 Å, 1 Cd at 2.12 Å
O ×3 at 0.6667 0.3333 0.1137; neighbours 4 Ga at 1.92–2.24 Å
O ×9 at 0.1894 0.8106 0.2380; neighbours 3 Ga at 1.98–2.01 Å, 1 Cd at 2.12 Å
O ×9 at 0.4747 0.9495 0.2818; neighbours 3 Ga at 1.98 Å, 1 Cd at 2.12 Å
O ×3 at 0.3333 0.6667 0.3183; neighbours 3 Ga at 1.99 Å, 1 Cd at 2.16 Å
O ×3 at 0.3333 0.6667 0.2021; neighbours 3 Ga at 2.01 Å, 1 Cd at 2.18 Å
O ×9 at 0.8313 0.1687 0.3191; neighbours 3 Ga at 1.89–2.07 Å, 1 Cd at 2.27 Å
O ×3 at 0.0000 0.0000 0.2871; neighbours 3 Ga at 1.98 Å, 1 Cd at 2.19 Å
Volume 78.9 Å³ per formula unit, formation energy -1342 kJ/mol

---

CdGa2O4
Space group P3m1 (No. 156), 84 atoms in the conventional cell
Cell: a = 6.051 Å, c = 29.841 Å
Cd ×1 at 0.0000 0.0000 0.9575; neighbours 4 O at 2.09–2.17 Å
Cd ×1 at 0.3333 0.6667 0.9811; neighbours 6 O at 2.19–2.27 Å
Cd ×1 at 0.3333 0.6667 0.7894; neighbours 4 O at 2.10–2.12 Å
Cd ×1 at 0.6667 0.3333 0.8101; neighbours 6 O at 2.21–2.27 Å
Cd ×1 at 0.6667 0.3333 0.6222; neighbours 4 O at 2.08–2.11 Å
Cd ×1 at 0.6667 0.3333 0.4998; neighbours 4 O at 2.12 Å
Cd ×1 at 0.3333 0.6667 0.6684; neighbours 4 O at 2.13–2.17 Å
Cd ×1 at 0.0000 0.0000 0.4585; neighbours 4 O at 2.10–2.12 Å
Cd ×1 at 0.3333 0.6667 0.2924; neighbours 4 O at 2.11 Å
Cd ×1 at 0.0000 0.0000 0.3336; neighbours 4 O at 2.12–2.13 Å
Cd ×1 at 0.6667 0.3333 0.1255; neighbours 4 O at 2.12 Å
Cd ×1 at 0.3333 0.6667 0.1660; neighbours 4 O at 2.12–2.18 Å
Ga ×1 at 0.6667 0.3333 0.0023; neighbours 4 O at 1.90–1.95 Å
Ga ×3 at 0.4954 0.5046 0.8958; neighbours 6 O at 1.93–2.18 Å
Ga ×1 at 0.0000 0.0000 0.8366; neighbours 4 O at 1.91–1.94 Å
Ga ×3 at 0.8307 0.1693 0.7263; neighbours 6 O at 1.93–2.25 Å
Ga ×3 at 0.1669 0.8331 0.5622; neighbours 6 O at 1.98–2.01 Å
Ga ×1 at 0.0000 0.0000 0.6446; neighbours 6 O at 1.98–2.00 Å
Ga ×3 at 0.4999 0.5001 0.3961; neighbours 6 O at 1.99 Å
Ga ×1 at 0.3333 0.6667 0.4792; neighbours 6 O at 1.99–2.01 Å
Ga ×3 at 0.8328 0.1672 0.2301; neighbours 6 O at 1.99–2.01 Å
Ga ×1 at 0.6667 0.3333 0.3132; neighbours 6 O at 1.99–2.01 Å
Ga ×3 at 0.1628 0.8372 0.0644; neighbours 6 O at 1.98–2.07 Å
Ga ×1 at 0.0000 0.0000 0.1482; neighbours 6 O at 1.98 Å
O ×3 at 0.1833 0.3667 0.9299; neighbours 2 Ga at 1.93 Å, 2 Cd at 2.09–2.19 Å
O ×1 at 0.3333 0.6667 0.8605; neighbours 3 Ga at 2.00 Å, 1 Cd at 2.12 Å
O ×3 at 0.8283 0.1717 0.8607; neighbours 3 Ga at 1.94–2.04 Å, 1 Cd at 2.27 Å
O ×3 at 0.5138 0.0276 0.7589; neighbours 2 Ga at 1.93 Å, 2 Cd at 2.10–2.21 Å
O ×1 at 0.6667 0.3333 0.9371; neighbours 4 Ga at 1.95–2.18 Å
O ×1 at 0.6667 0.3333 0.6920; neighbours 3 Ga at 2.00 Å, 1 Cd at 2.08 Å
O ×3 at 0.1393 0.8607 0.6894; neighbours 3 Ga at 1.98 Å, 1 Cd at 2.13 Å
O ×3 at 0.8575 0.7151 0.5998; neighbours 3 Ga at 1.98–2.00 Å, 1 Cd at 2.11 Å
O ×1 at 0.0000 0.0000 0.7727; neighbours 4 Ga at 1.91–2.25 Å
O ×1 at 0.0000 0.0000 0.5290; neighbours 3 Ga at 2.01 Å, 1 Cd at 2.10 Å
O ×3 at 0.4760 0.5240 0.5233; neighbours 3 Ga at 1.99 Å, 1 Cd at 2.12 Å
O ×3 at 0.1903 0.3806 0.4342; neighbours 3 Ga at 1.99–2.01 Å, 1 Cd at 2.12 Å
O ×1 at 0.3333 0.6667 0.5956; neighbours 3 Ga at 2.01 Å, 1 Cd at 2.17 Å
O ×1 at 0.3333 0.6667 0.3631; neighbours 3 Ga at 2.00 Å, 1 Cd at 2.11 Å
O ×3 at 0.5237 0.0474 0.2683; neighbours 3 Ga at 1.99–2.01 Å, 1 Cd at 2.12 Å
O ×3 at 0.8096 0.1904 0.3571; neighbours 3 Ga at 1.99–2.01 Å, 1 Cd at 2.12 Å
O ×1 at 0.6667 0.3333 0.4284; neighbours 3 Ga at 2.00 Å, 1 Cd at 2.13 Å
O ×1 at 0.6667 0.3333 0.1968; neighbours 3 Ga at 2.00 Å, 1 Cd at 2.13 Å
O ×3 at 0.8587 0.7174 0.1036; neighbours 3 Ga at 1.99 Å, 1 Cd at 2.12 Å
O ×3 at 0.1441 0.8559 0.1913; neighbours 3 Ga at 1.98–2.01 Å, 1 Cd at 2.12 Å
O ×1 at 0.0000 0.0000 0.2622; neighbours 3 Ga at 2.00 Å, 1 Cd at 2.13 Å
O ×1 at 0.0000 0.0000 0.0303; neighbours 3 Ga at 1.99 Å, 1 Cd at 2.17 Å
O ×3 at 0.5021 0.4979 0.0288; neighbours 3 Ga at 1.90–2.07 Å, 1 Cd at 2.27 Å
O ×1 at 0.3333 0.6667 0.0929; neighbours 3 Ga at 1.98 Å, 1 Cd at 2.18 Å
Volume 78.8 Å³ per formula unit, formation energy -1350 kJ/mol

---

Pd2CdGa
Space group Cm (No. 8), 8 atoms in the conventional cell
Cell: a = 9.677 Å, b = 2.974 Å, c = 4.528 Å, β = 107.52 °
Cd ×2 at 0.9962 0.5000 0.5529; neighbours 7 Pd at 2.69–2.75 Å, 4 Ga at 2.93–3.31 Å, 2 Cd at 2.97 Å
Ga ×2 at 0.7429 0.0000 0.1795; neighbours 7 Pd at 2.60–2.81 Å, 4 Cd at 2.93–3.31 Å, 2 Ga at 2.97 Å
Pd ×2 at 0.0130 0.0000 0.0664; neighbours 3 Ga at 2.60–2.81 Å, 4 Cd at 2.70–2.72 Å, 6 Pd at 2.97–3.18 Å
Pd ×2 at 0.7472 0.5000 0.7013; neighbours 4 Ga at 2.64–2.78 Å, 3 Cd at 2.69–2.75 Å, 6 Pd at 2.97–3.18 Å
Volume 62.1 Å³ per formula unit, formation energy -204 kJ/mol

---

Pm2CdGa
Space group Fm-3m (No. 225), 16 atoms in the conventional cell
Cell: a = 7.386 Å
Pm ×8 at 0.7500 0.7500 0.7500; neighbours 4 Ga at 3.20 Å, 4 Cd at 3.20 Å, 6 Pm at 3.69 Å
Cd ×4 at 0.0000 0.0000 0.0000; neighbours 8 Pm at 3.20 Å
Ga ×4 at 0.5000 0.0000 0.0000; neighbours 8 Pm at 3.20 Å
Volume 100.7 Å³ per formula unit, formation energy -196 kJ/mol